# Mixtures of solids and their lowest-energy products at 0 K (computed)

SiCl4 + MgCl2: no products of lower energy found

ZrSe2 + In: no products of lower energy found

---

3 RuF4 + Rh = RhF3 + 3 RuF3
Formation energies (kJ/mol): RuF4 -794; Rh 0; RhF3 -634; RuF3 -636.
ΔE = 1×(-634) + 3×(-636) − 3×(-794) − 1×(0) = -160 ± 30 kJ/mol

BiI3 + Ce = Bi + CeI3
Formation energies (kJ/mol): BiI3 -153; Ce 0; Bi 0; CeI3 -657.
ΔE = 1×(0) + 1×(-657) − 1×(-153) − 1×(0) = -504 ± 10 kJ/mol

MgS + 2 Ti = Mg + Ti2S
Formation energies (kJ/mol): MgS -337; Ti 0; Mg 0; Ti2S -345.
ΔE = 1×(0) + 1×(-345) − 1×(-337) − 2×(0) = -8 ± 13 kJ/mol

RhBr3 + Bi = Rh + BiBr3
Formation energies (kJ/mol): RhBr3 -201; Bi 0; Rh 0; BiBr3 -261.
ΔE = 1×(0) + 1×(-261) − 1×(-201) − 1×(0) = -60 ± 10 kJ/mol

TiSe2 + 4 Ir = IrSe2 + TiIr3
Formation energies (kJ/mol): TiSe2 -355.7; Ir 0.0; IrSe2 -112.0; TiIr3 -269.5.
ΔE = 1×(-112.0) + 1×(-269.5) − 1×(-355.7) − 4×(0.0) ≈ -26 ± 30 kJ/mol

9 P2S3 + 9 PtS = 5 PtP2 + 4 P2S7 + 4 PtS2
Formation energies (kJ/mol): P2S3 -101.6; PtS -79.1; PtP2 -212.9; P2S7 -152.5; PtS2 -107.2.
ΔE = 5×(-212.9) + 4×(-152.5) + 4×(-107.2) − 9×(-101.6) − 9×(-79.1) ≈ -477 ± 90 kJ/mol

3 FeS + 2 Ga = 3 Fe + Ga2S3
Formation energies (kJ/mol): FeS -89.7; Ga 0.0; Fe 0.0; Ga2S3 -418.4.
ΔE = 3×(0.0) + 1×(-418.4) − 3×(-89.7) − 2×(0.0) ≈ -149 ± 30 kJ/mol

MoTe2 + SrTe: no products of lower energy found

AsF3 + AlF3: no products of lower energy found

Dy2Te3 + Os: no products of lower energy found

---

CdF2 + 2 Na ⟶ Cd + 2 NaF   -107 ± 2 kcal/mol
2 GeSe2 + 3 Pt ⟶ PtSe2 + 2 PtGeSe   -66 ± 8 kcal/mol
Gd2Te3 + 3 Sr ⟶ 2 Gd + 3 SrTe   -91 ± 7 kcal/mol
3 PbSe + 2 Lu ⟶ 3 Pb + Lu2Se3   -174 ± 7 kcal/mol
Sc2O3 + Na: no products of lower energy found
Rh2S3 + PtS: no products of lower energy found

---

RhI3 + 3 Ag = Rh + 3 AgI   -14 ± 3 kcal/mol
AgCl + GeCl4: no products of lower energy found
BI3 + CeI3: no products of lower energy found
3 Sb2O5 + 10 Ho = 6 Sb + 5 Ho2O3   -1526 ± 14 kcal/mol
HfTe2 + Rb2Te: no products of lower energy found
IrS2 + Ag: no products of lower energy found
4 Sb2O3 + Ru = 6 SbO2 + RuSb2   -1 ± 10 kcal/mol
Sb2S3 + Np2S5: no products of lower energy found